Crystal structures (computed, machine-learned potential, ±0.05 eV/atom)

### Mg2AgZn
Space group Cm (No. 8), 8 atoms in the conventional cell
Cell: a = 10.205 Å, b = 3.158 Å, c = 4.771 Å, β = 110.77 °
Mg ×2 at 0.2350 0.5000 0.2057; neighbours 3 Zn at 2.86–2.98 Å, 4 Ag at 2.86–2.89 Å, 6 Mg at 3.15–3.19 Å
Mg ×2 at 0.0158 0.5000 0.5457; neighbours 3 Ag at 2.85–2.98 Å, 4 Zn at 2.87 Å, 6 Mg at 3.15–3.19 Å
Zn ×2 at 0.9854 0.0000 0.0240; neighbours 2 Ag at 2.71 Å, 7 Mg at 2.86–2.98 Å
Ag ×2 at 0.2640 0.0000 0.7246; neighbours 2 Zn at 2.71 Å, 7 Mg at 2.85–2.98 Å, 2 Ag at 3.16 Å
Volume 71.9 Å³ per formula unit, formation energy -0.100 eV/atom

### Pr7S6Cl9
Space group P2/c (No. 13), 44 atoms in the conventional cell
Cell: a = 24.233 Å, b = 6.668 Å, c = 6.910 Å, β = 97.75 °
Pr ×4 at 0.6436 0.3033 0.3785; neighbours 3 Cl at 2.75–2.98 Å, 4 S at 2.76–2.86 Å
Pr ×4 at 0.9235 0.2803 0.5078; neighbours 2 S at 2.74–2.77 Å, 6 Cl at 2.82–3.36 Å
Pr ×4 at 0.7853 0.3036 0.8634; neighbours 4 S at 2.74–2.87 Å, 3 Cl at 2.85–2.93 Å
Pr ×2 at 0.5000 0.2861 0.7500; neighbours 4 S at 2.81–2.89 Å, 4 Cl at 2.88–3.15 Å
S ×4 at 0.4284 0.5383 0.9265; neighbours 4 Pr at 2.76–2.89 Å
S ×4 at 0.7175 0.5547 0.6196; neighbours 4 Pr at 2.74–2.86 Å
S ×4 at 0.8612 0.5534 0.6878; neighbours 4 Pr at 2.74–2.87 Å
Cl ×4 at 0.6897 0.0664 0.7294; neighbours 3 Pr at 2.85–2.98 Å
Cl ×4 at 0.5599 0.0448 0.4467; neighbours 3 Pr at 2.75–3.15 Å
Cl ×2 at 0.0000 0.5554 0.7500; neighbours 4 Pr at 2.95 Å
Cl ×4 at 0.9447 0.1173 0.8879; neighbours 3 Pr at 2.82–3.36 Å
Cl ×4 at 0.8210 0.0807 0.5359; neighbours 3 Pr at 2.85–2.93 Å
Volume 553.2 Å³ per formula unit, formation energy -2.542 eV/atom